Crystal structures (calculated, from a machine-learned potential, ±1.2 kcal/mol per atom)

### KCeSiS4
Space group P2_1/m (No. 11), 14 atoms in the conventional cell
Cell: a = 6.508 Å, b = 6.521 Å, c = 8.574 Å, β = 107.53 °
K ×2 at 0.7238 0.7500 0.9337; neighbours 8 S at 3.22–3.40 Å
Ce ×2 at 0.7670 0.7500 0.4473; neighbours 8 S at 2.85–3.42 Å
Si ×2 at 0.2127 0.7500 0.3129; neighbours 4 S at 2.09–2.13 Å
S ×4 at 0.0003 0.5029 0.7270; neighbours 1 Si at 2.11 Å, 2 Ce at 2.91–2.93 Å, 2 K at 3.30–3.36 Å
S ×2 at 0.4078 0.7500 0.1586; neighbours 1 Si at 2.09 Å, 1 Ce at 2.85 Å, 3 K at 3.22–3.40 Å
S ×2 at 0.3960 0.7500 0.5648; neighbours 1 Si at 2.13 Å, 3 Ce at 2.88–3.42 Å, 1 K at 3.24 Å
Volume 173.5 Å³ per formula unit, formation energy -272 kcal/mol

### LaCe3
Space group I4/mmm (No. 139), 8 atoms in the conventional cell
Cell: a = 5.094 Å, c = 10.197 Å
La ×2 at 0.0000 0.0000 0.0000; neighbours 14 Ce at 3.60–5.10 Å, 4 La at 5.09 Å
Ce ×4 at 0.5000 0.0000 0.7500; neighbours 14 Ce at 3.60–5.10 Å, 4 La at 3.60 Å
Ce ×2 at 0.0000 0.0000 0.5000; neighbours 6 La at 3.60–5.10 Å, 12 Ce at 3.60–5.09 Å
Volume 132.3 Å³ per formula unit, formation energy 2 kcal/mol
Same arrangement of atoms: TbNp3, ThNp3

### LaCe3
Space group Pm-3m (No. 221), 4 atoms in the conventional cell
Cell: a = 5.088 Å
La ×1 at 0.5000 0.5000 0.5000; neighbours 12 Ce at 3.60 Å, 6 La at 5.09 Å
Ce ×3 at 0.5000 0.0000 0.0000; neighbours 14 Ce at 3.60–5.09 Å, 4 La at 3.60 Å
Volume 131.7 Å³ per formula unit, formation energy 2 kcal/mol

### LaCeNi10
Space group Pmmm (No. 47), 12 atoms in the conventional cell
Cell: a = 3.970 Å, b = 4.922 Å, c = 8.531 Å
La ×1 at 0.5000 0.0000 0.0000; neighbours 18 Ni at 2.88–3.19 Å, 4 La at 3.97–4.92 Å, 4 Ce at 4.92 Å
Ce ×1 at 0.5000 0.5000 0.5000; neighbours 18 Ni at 2.77–3.16 Å, 4 Ce at 3.97–4.92 Å, 4 La at 4.92 Å
Ni ×2 at 0.5000 0.5000 0.8248; neighbours 9 Ni at 2.43–2.99 Å, 1 Ce at 2.77 Å, 2 La at 2.88 Å
Ni ×2 at 0.5000 0.0000 0.3395; neighbours 9 Ni at 2.41–2.83 Å, 2 Ce at 2.82 Å, 1 La at 2.90 Å
Ni ×1 at 0.0000 0.5000 0.0000; neighbours 8 Ni at 2.48 Å, 4 La at 3.16 Å
Ni ×1 at 0.0000 0.0000 0.5000; neighbours 8 Ni at 2.41–2.44 Å, 4 Ce at 3.16 Å
Ni ×4 at 0.0000 0.7481 0.7457; neighbours 8 Ni at 2.43–2.49 Å, 2 Ce at 3.13 Å, 2 La at 3.19 Å
Volume 166.7 Å³ per formula unit, formation energy -84 kcal/mol

### La2Ce2O7
Space group P2_1 (No. 4), 44 atoms in the conventional cell
Cell: a = 8.192 Å, b = 5.965 Å, c = 14.257 Å, β = 100.61 °
La ×2 at 0.2681 0.2568 0.4355; neighbours 8 O at 2.36–3.21 Å
La ×2 at 0.1333 0.8395 0.0636; neighbours 7 O at 2.40–2.91 Å
La ×2 at 0.2820 0.7434 0.6235; neighbours 9 O at 2.39–3.38 Å
La ×2 at 0.3416 0.2909 0.8875; neighbours 8 O at 2.46–2.73 Å
Ce ×2 at 0.0671 0.7771 0.8149; neighbours 6 O at 2.20–2.28 Å
Ce ×2 at 0.0253 0.2498 0.6204; neighbours 6 O at 2.16–2.41 Å
Ce ×2 at 0.4184 0.2989 0.1657; neighbours 6 O at 2.17–2.38 Å
Ce ×2 at 0.4537 0.7636 0.3330; neighbours 6 O at 2.13–2.49 Å
O ×2 at 0.9811 0.9081 0.6691; neighbours 2 Ce at 2.20 Å, 2 La at 2.47–2.84 Å
O ×2 at 0.0753 0.0623 0.9140; neighbours 1 Ce at 2.20 Å, 3 La at 2.44–2.66 Å
O ×2 at 0.1806 0.1464 0.1741; neighbours 2 Ce at 2.17–2.21 Å, 1 La at 2.40 Å
O ×2 at 0.2287 0.8604 0.3882; neighbours 2 Ce at 2.16–2.21 Å, 2 La at 2.46–3.38 Å
O ×2 at 0.1484 0.5590 0.9399; neighbours 1 Ce at 2.21 Å, 3 La at 2.45–2.65 Å
O ×2 at 0.0662 0.5309 0.5216; neighbours 2 Ce at 2.26–2.41 Å, 3 La at 2.43–3.21 Å
O ×2 at 0.1295 0.4612 0.7394; neighbours 2 Ce at 2.16–2.27 Å, 2 La at 2.68–2.81 Å
O ×2 at 0.3672 0.6588 0.1621; neighbours 2 Ce at 2.19–2.49 Å, 2 La at 2.41–2.73 Å
O ×2 at 0.4281 0.4017 0.3277; neighbours 2 Ce at 2.17–2.38 Å, 2 La at 2.36–2.53 Å
O ×2 at 0.3147 0.9313 0.7966; neighbours 2 Ce at 2.28 Å, 2 La at 2.49–2.68 Å
O ×2 at 0.2816 0.1404 0.5981; neighbours 2 Ce at 2.28–2.33 Å, 2 La at 2.40 Å
O ×2 at 0.4271 0.0926 0.0405; neighbours 1 Ce at 2.18 Å, 3 La at 2.47–2.91 Å
O ×2 at 0.5450 0.0136 0.4544; neighbours 1 Ce at 2.30 Å, 3 La at 2.39–2.66 Å
O ×2 at 0.5497 0.0116 0.2502; neighbours 2 Ce at 2.13–2.25 Å, 2 La at 2.48–2.65 Å
Volume 171.2 Å³ per formula unit, formation energy -931 kcal/mol

### LaCeOs4
Space group F-43m (No. 216), 24 atoms in the conventional cell
Cell: a = 7.643 Å
La ×4 at 0.0000 0.0000 0.0000; neighbours 12 Os at 3.17 Å, 4 Ce at 3.31 Å
Ce ×4 at 0.2500 0.7500 0.2500; neighbours 12 Os at 3.17 Å, 4 La at 3.31 Å
Os ×16 at 0.1248 0.6248 0.8752; neighbours 6 Os at 2.70 Å, 3 Ce at 3.17 Å, 3 La at 3.17 Å
Volume 111.6 Å³ per formula unit, formation energy -12 kcal/mol
Same arrangement of atoms: LaCeAl4, YbNi4Sn, LuNi4Au, YCu4In